Crystal structures (computed, ±5 kJ/mol per atom)

Cu2O3
Space group C222_1 (No. 20), 40 atoms in the conventional cell
Cell: a = 3.409 Å, b = 9.956 Å, c = 12.569 Å
Cu ×8 at 0.5996 0.3598 0.5471; neighbours 4 O at 1.81–1.88 Å
Cu ×8 at 0.8747 0.4207 0.1341; neighbours 5 O at 1.78–2.42 Å
O ×4 at 0.7244 0.5000 0.0000; neighbours 4 Cu at 1.88–1.93 Å
O ×8 at 0.2360 0.0404 0.3380; neighbours 3 Cu at 1.81–2.42 Å
O ×8 at 0.4423 0.2753 0.4206; neighbours 3 Cu at 1.83–1.93 Å
O ×4 at 0.0000 0.3281 0.2500; neighbours 2 Cu at 1.78 Å
Volume 53.3 Å³ per formula unit, formation energy -169 kJ/mol

---

Sr4As3
Space group Pbam (No. 55), 56 atoms in the conventional cell
Cell: a = 12.125 Å, b = 12.721 Å, c = 10.921 Å
Sr ×4 at 0.6011 0.7930 0.5000; neighbours 6 As at 3.04–3.48 Å, 11 Sr at 3.45–4.81 Å
Sr ×8 at 0.4048 0.7645 0.2241; neighbours 6 As at 3.06–3.65 Å, 9 Sr at 3.70–4.81 Å
Sr ×4 at 0.7742 0.5774 0.5000; neighbours 6 As at 3.16–3.71 Å, 9 Sr at 3.45–4.29 Å
Sr ×8 at 0.6744 0.9329 0.1773; neighbours 6 As at 3.07–3.81 Å, 10 Sr at 3.79–4.56 Å
Sr ×4 at 0.1238 0.8673 0.0000; neighbours 4 As at 3.00–3.16 Å, 11 Sr at 3.98–4.52 Å
Sr ×4 at 0.0000 0.0000 0.3160; neighbours 4 As at 3.05–3.19 Å, 11 Sr at 3.70–4.41 Å
As ×4 at 0.5000 0.0000 0.3829; neighbours 1 As at 2.56 Å, 8 Sr at 3.17–3.65 Å
As ×4 at 0.8643 0.8861 0.0000; neighbours 6 Sr at 3.07–3.16 Å
As ×8 at 0.8373 0.1772 0.7341; neighbours 8 Sr at 3.00–3.81 Å
As ×4 at 0.4620 0.9079 0.0000; neighbours 1 As at 2.52 Å, 6 Sr at 3.13–3.25 Å
As ×4 at 0.8607 0.8569 0.5000; neighbours 8 Sr at 3.19–3.71 Å
Volume 210.5 Å³ per formula unit, formation energy -881 kJ/mol

---

V2O5
Space group P1 (No. 1), 105 atoms in the conventional cell
Cell: a = 10.799 Å, b = 11.611 Å, c = 12.444 Å, α = 89.30 °, β = 86.07 °, γ = 85.47 °
V: neighbours 4 to 7 O at 1.56–2.68 Å, 0 to 2 V at 2.67–2.81 Å
O: neighbours 1 to 3 V at 1.56–2.68 Å, 0 to 1 O at 1.45 Å
Volume 103.5 Å³ per formula unit, formation energy -1472 kJ/mol

---

PrCu2Ge2
Space group I4/mmm (No. 139), 10 atoms in the conventional cell
Cell: a = 4.121 Å, c = 10.171 Å
Pr ×2 at 0.0000 0.0000 0.0000; neighbours 10 Ge at 3.17–3.84 Å, 8 Cu at 3.27 Å, 4 Pr at 4.12 Å
Cu ×4 at 0.5000 0.0000 0.2500; neighbours 4 Ge at 2.44 Å, 4 Cu at 2.91 Å, 4 Pr at 3.27 Å
Ge ×4 at 0.5000 0.5000 0.1222; neighbours 4 Cu at 2.44 Å, 1 Ge at 2.49 Å, 5 Pr at 3.17–3.84 Å
Volume 86.4 Å³ per formula unit, formation energy -310 kJ/mol
Same arrangement of atoms: NdOs2Si2, UNi2Si2, CeNi2Ge2, YCo2Si2

---

BaMg2Sn2
Space group P4/nmm (No. 129), 20 atoms in the conventional cell, origin choice 2
Cell: a = 4.865 Å, c = 24.102 Å
Ba ×2 at 0.7500 0.7500 0.3800; neighbours 8 Mg at 3.68–3.92 Å, 8 Sn at 3.75–3.78 Å, 4 Ba at 4.87 Å
Ba ×2 at 0.7500 0.7500 0.8712; neighbours 8 Sn at 3.70–3.76 Å, 8 Mg at 3.84–3.94 Å, 4 Ba at 4.87 Å
Mg ×4 at 0.7500 0.2500 0.7478; neighbours 4 Sn at 2.91 Å, 4 Mg at 3.44 Å, 4 Ba at 3.84–3.92 Å
Mg ×2 at 0.2500 0.7500 0.0000; neighbours 4 Sn at 2.91 Å, 4 Mg at 3.44 Å, 4 Ba at 3.94 Å
Mg ×2 at 0.2500 0.2500 0.4341; neighbours 5 Sn at 2.79–2.91 Å, 4 Ba at 3.68 Å
Sn ×2 at 0.2500 0.2500 0.3183; neighbours 5 Mg at 2.79–2.91 Å, 4 Ba at 3.75 Å
Sn ×2 at 0.7500 0.2500 0.5000; neighbours 4 Mg at 2.91 Å, 4 Sn at 3.44 Å, 4 Ba at 3.78 Å
Sn ×2 at 0.2500 0.2500 0.8149; neighbours 1 Sn at 2.87 Å, 4 Mg at 2.92 Å, 4 Ba at 3.70 Å
Sn ×2 at 0.2500 0.2500 0.9340; neighbours 1 Sn at 2.87 Å, 4 Mg at 2.91 Å, 4 Ba at 3.76 Å
Volume 142.6 Å³ per formula unit, formation energy -287 kJ/mol

---

Hf3I
Space group P6_3/mmc (No. 194), 8 atoms in the conventional cell
Cell: a = 6.207 Å, c = 5.227 Å
Hf ×6 at 0.1623 0.3246 0.2500; neighbours 4 I at 3.10–3.20 Å
I ×2 at 0.3333 0.6667 0.7500; neighbours 12 Hf at 3.10–3.20 Å
Volume 87.2 Å³ per formula unit, formation energy 139 kJ/mol
Same arrangement of atoms: Nd3I

---

Al5HO8
Space group P6_3mc (No. 186), 28 atoms in the conventional cell
Cell: a = 5.557 Å, c = 8.729 Å
Al ×6 at 0.1658 0.3315 0.3658; neighbours 6 O at 1.83–1.94 Å
Al ×2 at 0.6667 0.3333 0.1587; neighbours 6 O at 1.85–2.01 Å
Al ×2 at 0.3333 0.6667 0.0480; neighbours 4 O at 1.79 Å
H ×2 at 0.0000 0.0000 0.0964; neighbours 1 O at 0.97 Å
O ×2 at 0.0000 0.0000 0.9847; neighbours 1 H at 0.97 Å, 3 Al at 1.90 Å
O ×6 at 0.5145 0.0289 0.0012; neighbours 4 Al at 1.79–2.01 Å
O ×6 at 0.8341 0.1659 0.2628; neighbours 3 Al at 1.83–1.85 Å
O ×2 at 0.3333 0.6667 0.2549; neighbours 4 Al at 1.81–1.88 Å
Volume 116.7 Å³ per formula unit, formation energy -4378 kJ/mol
Same arrangement of atoms: Fe5HO8

---

Cr20W3C6
Space group Fm-3m (No. 225), 116 atoms in the conventional cell
Cell: a = 10.711 Å
Cr ×32 at 0.8849 0.8849 0.6151; neighbours 3 C at 2.11 Å, 9 Cr at 2.47–2.66 Å, 1 W at 2.50 Å
Cr ×48 at 0.1722 0.6722 0.5000; neighbours 2 C at 2.15 Å, 9 Cr at 2.36–2.66 Å, 3 W at 2.61–2.93 Å
W ×4 at 0.5000 0.5000 0.0000; neighbours 12 Cr at 2.61 Å
W ×8 at 0.7500 0.7500 0.7500; neighbours 16 Cr at 2.50–2.93 Å
C ×24 at 0.0000 0.0000 0.7254; neighbours 8 Cr at 2.11–2.15 Å
Volume 307.2 Å³ per formula unit, formation energy -102 kJ/mol
Same arrangement of atoms: Co3Al20B6, Mg3Ni20B6, Ni20B6Sn3, Ni20Zn3B6